Relaxed crystal structure (computed, from a machine-learned potential, ±0.03 eV/atom)

### AgOs2O6
Space group Ima2 (No. 46), 36 atoms in the conventional cell
Cell: a = 7.150 Å, b = 10.032 Å, c = 7.124 Å
Ag ×4 at 0.2500 0.2734 0.2140; neighbours 6 O at 2.49–2.71 Å
Os ×4 at 0.2500 0.7500 0.2583; neighbours 6 O at 1.85–1.92 Å
Os ×4 at 0.0000 0.5000 0.5039; neighbours 6 O at 1.87–1.95 Å
O ×4 at 0.2500 0.4223 0.4983; neighbours 2 Os at 1.95 Å, 2 Ag at 2.49–2.52 Å
O ×4 at 0.2500 0.8080 0.5049; neighbours 2 Os at 1.85–1.90 Å
O ×8 at 0.9351 0.1244 0.1878; neighbours 2 Os at 1.87–1.90 Å, 1 Ag at 2.71 Å
O ×8 at 0.5531 0.1238 0.8055; neighbours 2 Os at 1.92 Å, 1 Ag at 2.49 Å
Volume 127.7 Å³ per formula unit, formation energy -0.734 eV/atom


J3Os4Al12 in P6_3/mmc (No. 194): J = Ce, Pr, Nd, Sm, Tb, Dy, Ho, Er and Tm (±0.05 eV per atom)

compound: Ce3Os4Al12, Pr3Os4Al12, Nd3Os4Al12, Sm3Os4Al12, Tb3Os4Al12, Dy3Os4Al12, Ho3Os4Al12, Er3Os4Al12, Tm3Os4Al12
a (Å): 8.857, 8.863, 8.847, 8.820, 8.780, 8.769, 8.759, 8.748, 8.740
c (Å): 9.553, 9.593, 9.579, 9.544, 9.509, 9.493, 9.480, 9.472, 9.462
volume per formula unit (Å³): 324.5, 326.3, 324.6, 321.5, 317.4, 316.1, 314.9, 313.8, 313.0
J–Al distance (Å): 2.95, 2.94, 2.94, 2.93, 2.93, 2.93, 2.93, 2.93, 2.93
formation energy from the elements (eV per formula unit): -11.80, -11.33, -11.37, -11.47, -11.53, -11.55, -11.52, -11.43, -11.27


XOsB4 in Pbam (No. 55): X = Gd, Tb, Dy and Ho

| compound | a (Å) | b (Å) | c (Å) | X–B distance (Å) | formation energy from the elements (eV per formula unit) |
| --- | --- | --- | --- | --- | --- |
| GdOsB4 | 5.975 | 11.566 | 3.570 | 2.65 | -3.47 |
| TbOsB4 | 5.955 | 11.526 | 3.556 | 2.64 | -3.59 |
| DyOsB4 | 5.941 | 11.497 | 3.545 | 2.63 | -3.67 |
| HoOsB4 | 5.930 | 11.473 | 3.537 | 2.62 | -3.71 |


Relaxed crystal structures (±0.05 eV/atom)

### OsBO3
Space group P1 (No. 1), 5 atoms in the conventional cell
Cell: a = 3.280 Å, b = 4.103 Å, c = 4.336 Å, α = 65.71 °, β = 76.78 °, γ = 81.60 °
B ×1 at 0.1160 0.0817 0.0796; neighbours 3 O at 1.36–1.39 Å
Os ×1 at 0.4853 0.6236 0.7060; neighbours 6 O at 2.03–2.12 Å
O ×1 at 0.9143 0.4157 0.0276; neighbours 1 B at 1.38 Å, 2 Os at 2.05–2.11 Å
O ×1 at 0.4233 0.0816 0.7984; neighbours 1 B at 1.39 Å, 2 Os at 2.05–2.12 Å
O ×1 at 0.0611 0.7974 0.3883; neighbours 1 B at 1.36 Å, 2 Os at 2.03–2.09 Å
Volume 51.7 Å³ per formula unit, formation energy -1.333 eV/atom

---

### HoCrO4
Space group I4_122 (No. 98), 24 atoms in the conventional cell
Cell: a = 7.094 Å, c = 6.221 Å
Ho ×4 at 0.5000 0.5000 0.0000; neighbours 8 O at 2.29–2.40 Å
Cr ×4 at 0.5000 0.0000 0.7500; neighbours 4 O at 1.70 Å
O ×16 at 0.5019 0.6837 0.3245; neighbours 1 Cr at 1.70 Å, 2 Ho at 2.29–2.40 Å
Volume 78.3 Å³ per formula unit, formation energy -2.752 eV/atom

---

### YW2O9
Space group P-1 (No. 2), 24 atoms in the conventional cell
Cell: a = 5.994 Å, b = 6.526 Å, c = 8.498 Å, α = 90.10 °, β = 90.67 °, γ = 104.05 °
Y ×2 at 0.7342 0.2782 0.2472; neighbours 8 O at 2.26–2.60 Å
W ×2 at 0.7816 0.8153 0.4506; neighbours 6 O at 1.73–2.52 Å
W ×2 at 0.2110 0.1886 0.9484; neighbours 6 O at 1.74–2.31 Å
O ×2 at 0.9390 0.2194 0.7606; neighbours 1 O at 1.34 Å, 2 W at 2.31–2.52 Å
O ×2 at 0.6650 0.8871 0.2498; neighbours 2 W at 1.94–1.96 Å, 1 Y at 2.48 Å
O ×2 at 0.7214 0.5428 0.4205; neighbours 1 W at 1.74 Å, 1 Y at 2.28 Å
O ×2 at 0.2754 0.4626 0.9277; neighbours 1 W at 1.75 Å, 1 Y at 2.26 Å
O ×2 at 0.9474 0.1433 0.4270; neighbours 2 W at 1.88–2.14 Å, 1 Y at 2.29 Å
O ×2 at 0.0477 0.8594 0.9210; neighbours 2 W at 1.88–2.15 Å, 1 Y at 2.27 Å
O ×2 at 0.5748 0.8429 0.5841; neighbours 1 W at 1.73 Å, 1 Y at 2.34 Å
O ×2 at 0.4252 0.1568 0.0800; neighbours 1 W at 1.74 Å, 1 Y at 2.30 Å
O ×2 at 0.0994 0.5886 0.2561; neighbours 1 O at 1.34 Å, 1 Y at 2.60 Å
Volume 161.2 Å³ per formula unit, formation energy -2.267 eV/atom

---

### K2AgYCl6
Space group Fm-3m (No. 225), 40 atoms in the conventional cell
Cell: a = 10.521 Å
K ×8 at 0.7500 0.2500 0.2500; neighbours 12 Cl at 3.72 Å
Y ×4 at 0.5000 0.0000 0.0000; neighbours 6 Cl at 2.59 Å
Ag ×4 at 0.0000 0.0000 0.0000; neighbours 6 Cl at 2.67 Å
Cl ×24 at 0.2535 0.0000 0.0000; neighbours 1 Y at 2.59 Å, 1 Ag at 2.67 Å, 4 K at 3.72 Å
Volume 291.1 Å³ per formula unit, formation energy -2.079 eV/atom

---

### Lu3Rh2Ge2
Space group Pbcm (No. 57), 28 atoms in the conventional cell
Cell: a = 5.479 Å, b = 7.498 Å, c = 13.036 Å
Lu ×4 at 0.6268 0.2654 0.7500; neighbours 5 Ge at 2.95–3.27 Å, 4 Rh at 2.95–2.97 Å, 8 Lu at 3.44–4.00 Å
Lu ×8 at 0.1432 0.4003 0.6010; neighbours 4 Rh at 2.84–3.04 Å, 5 Ge at 2.89–3.38 Å, 8 Lu at 3.41–4.06 Å
Ge ×4 at 0.1248 0.1161 0.7500; neighbours 2 Rh at 2.52 Å, 7 Lu at 2.89–2.97 Å
Ge ×4 at 0.6736 0.2500 0.5000; neighbours 4 Rh at 2.54 Å, 8 Lu at 3.10–3.38 Å
Rh ×8 at 0.3730 0.0478 0.5921; neighbours 3 Ge at 2.52–2.55 Å, 6 Lu at 2.84–3.04 Å, 1 Rh at 2.87 Å
Volume 133.9 Å³ per formula unit, formation energy -0.986 eV/atom

---

### NaEr3
Space group Fm-3m (No. 225), 16 atoms in the conventional cell
Cell: a = 7.874 Å
Na ×4 at 0.5000 0.0000 0.5000; neighbours 14 Er at 3.41–3.94 Å
Er ×8 at 0.2500 0.7500 0.7500; neighbours 10 Er at 3.41–3.94 Å, 4 Na at 3.41 Å
Er ×4 at 0.5000 0.0000 0.0000; neighbours 8 Er at 3.41 Å, 6 Na at 3.94 Å
Volume 122.0 Å³ per formula unit, formation energy 0.335 eV/atom